Crystal structures of Bi2P3O12 (computed, ±3 kcal/mol)

a) P2_1/c, 226.6 Å³ per formula unit, relative energy 0.6 kcal/mol; a = 8.470 Å, b = 8.959 Å, c = 14.465 Å, β = 124.3 °
   Bi: 6 O at 2.05–2.25 Å
   P: 4 O at 1.51–1.56 Å
   O: 1 P at 1.51–1.56 Å, 1 Bi at 2.05–2.25 Å

b) R-3, 238.7 Å³ per formula unit, relative energy 0.0 kcal/mol; a = 8.402 Å, c = 23.432 Å
   Bi: 6 O at 2.05–2.22 Å
   P: 4 O at 1.51–1.56 Å
   O: 1 P at 1.51–1.56 Å, 1 Bi at 2.05–2.22 Å


Crystal structures of Bi2P3Se9 (±9 kJ/mol)

a) P-1, 363.2 Å³ per formula unit, relative energy 0.9 kJ/mol
   Bi: 7 Se at 2.75–3.56 Å
   P: 3 Se at 2.16–2.22 Å, 1 P at 2.22–2.24 Å
   Se: 1 P at 2.16–2.22 Å, 1 to 2 Bi at 2.75–3.56 Å

b) P2_1/c, 369.0 Å³ per formula unit, relative energy 0.0 kJ/mol
   Bi: 8 Se at 2.75–3.57 Å
   P: 3 Se at 2.17–2.21 Å, 1 P at 2.21–2.24 Å
   Se: 1 P at 2.17–2.21 Å, 1 to 3 Bi at 2.75–3.57 Å


Crystal structures of Bi2Se (±1.9 kJ/mol)

A) Cmce, 87.5 Å³ per formula unit, relative energy 26.8 kJ/mol; a = 4.293 Å, b = 13.759 Å, c = 11.849 Å
   Bi (0.500, 0.490, 0.368): 2 Se at 3.09 Å
   Bi (0.500, 0.168, 0.378): 3 Se at 2.77–3.09 Å
   Se (0.000, 0.171, 0.888): 5 Bi at 2.77–3.09 Å
B) P-3m1, 90.8 Å³ per formula unit, relative energy 0.0 kJ/mol; a = 4.225 Å, c = 23.494 Å
   Bi (0.333, 0.667, 0.540): 3 Se at 3.32 Å
   Bi (0.333, 0.667, 0.295): 6 Se at 2.94–2.98 Å
   Bi (0.333, 0.667, 0.053): 3 Bi at 3.49 Å
   Bi (0.000, 0.000, 0.132): 3 Se at 3.22 Å
   Se (0.333, 0.667, 0.778): 6 Bi at 2.98–3.22 Å
   Se (0.000, 0.000, 0.365): 6 Bi at 2.94–3.32 Å